# ZTa4O11, Z = Ca, Sr and Ba, space group P6_322 (No. 182) (computed, ±0.03 eV per atom)

compound  a (Å)  c (Å)   Z–O distance (Å)  formation energy (eV per formula unit)
CaTa4O11  6.192  12.261  2.45              −51.29
SrTa4O11  6.229  12.330  2.51              −51.41
BaTa4O11  6.279  12.440  2.59              −50.86


# Lowest-energy products of mixtures of solids, 0 K

Ta2O5 + HgO: no products of lower energy found
ZrI4 + PtI4: no products of lower energy found
Li2Se + Nd2Se3: no products of lower energy found
Pm2O3 + 8 Al -> Al2O3 + 2 PmAl3   -235 ± 20 kJ/mol


# Crystal structures (±4 kJ/mol per atom)

### TlTaV2O8
Space group Pnma (No. 62), 48 atoms in the conventional cell
Cell: a = 14.661 Å, b = 5.600 Å, c = 8.856 Å
Ta ×4 at 0.1605 0.7500 0.4973; neighbours 6 O at 1.96–1.98 Å
Tl ×4 at 0.1113 0.7500 0.9380; neighbours 6 O at 2.71–3.08 Å
V ×4 at 0.3430 0.7500 0.7439; neighbours 4 O at 1.61–1.76 Å
V ×4 at 0.9365 0.7500 0.3146; neighbours 4 O at 1.63–1.76 Å
O ×8 at 0.3113 0.4984 0.8473; neighbours 1 V at 1.74 Å, 1 Ta at 1.97 Å
O ×8 at 0.8712 0.4937 0.3509; neighbours 1 V at 1.76 Å, 1 Ta at 1.97 Å, 1 Tl at 2.91 Å
O ×4 at 0.2872 0.7500 0.5676; neighbours 1 V at 1.76 Å, 1 Ta at 1.96 Å
O ×4 at 0.0325 0.7500 0.4269; neighbours 1 V at 1.72 Å, 1 Ta at 1.98 Å
O ×4 at 0.4518 0.7500 0.7170; neighbours 1 V at 1.61 Å, 1 Tl at 2.71 Å
O ×4 at 0.9632 0.7500 0.1363; neighbours 1 V at 1.63 Å, 3 Tl at 2.79–3.08 Å
Volume 181.8 Å³ per formula unit, formation energy -2783 kJ/mol

### TmTaO4
Space group Cmc2_1 (No. 36), 24 atoms in the conventional cell
Cell: a = 3.815 Å, b = 15.039 Å, c = 5.354 Å
Tm ×4 at 0.5000 0.6922 0.1252; neighbours 9 O at 2.20–3.20 Å
Ta ×4 at 0.5000 0.9146 0.1878; neighbours 6 O at 1.86–2.13 Å
O ×4 at 0.5000 0.5996 0.7528; neighbours 2 Ta at 1.95 Å, 1 Tm at 2.43 Å
O ×4 at 0.5000 0.7972 0.4102; neighbours 1 Ta at 2.13 Å, 3 Tm at 2.20–2.23 Å
O ×4 at 0.5000 0.8339 0.9084; neighbours 1 Ta at 1.93 Å, 3 Tm at 2.43–2.47 Å
O ×4 at 0.5000 0.9753 0.5309; neighbours 2 Ta at 1.86–2.05 Å, 2 Tm at 3.20 Å
Volume 76.8 Å³ per formula unit, formation energy -2008 kJ/mol

### Ta2UO8
Space group P-3 (No. 147), 11 atoms in the conventional cell
Cell: a = 5.834 Å, c = 5.390 Å
U ×1 at 0.0000 0.0000 0.0000; neighbours 6 O at 2.08 Å
Ta ×2 at 0.3333 0.6667 0.0943; neighbours 7 O at 1.72–2.18 Å
O ×6 at 0.3143 0.3506 0.8631; neighbours 1 U at 2.08 Å, 2 Ta at 2.12–2.18 Å
O ×2 at 0.3333 0.6667 0.4139; neighbours 1 Ta at 1.72 Å
Volume 158.9 Å³ per formula unit, formation energy -2873 kJ/mol


# Reaction energies between solids at 0 K

3 Ta2O5 + Nd2O3 ⟶ 2 NdTa3O9   −248 ± 40 kJ/mol
Ag2Se + 5 Ce2Se3 ⟶ 2 AgCe5Se8   −4 ± 80 kJ/mol
3 ZnS + FeS ⟶ Zn3FeS4   5 ± 18 kJ/mol
4 CdO + 3 B2O3 ⟶ Cd4B6O13   −144 ± 40 kJ/mol


# Lowest-energy products of mixtures of solids, 0 K

Ta2O5 + 5 Mg ⟶ 2 Ta + 5 MgO   -226 ± 5 kcal/mol
CdTe + Ru: no products of lower energy found


# Reaction energies between solids at 0 K

3 Ta2O5 + Lu2O3 ⟶ 2 LuTa3O9   -127 ± 40 kJ/mol
Cr2Se3 + Dy2Se3 ⟶ 2 DyCrSe3   17 ± 30 kJ/mol
3 CsCl + 2 ScCl3 ⟶ Cs3Sc2Cl9   -148 ± 10 kJ/mol
3 Na2O + 7 MnO ⟶ Na6Mn7O10   14 ± 40 kJ/mol
5 HgCl2 + RbCl ⟶ RbHg5Cl11   -28 ± 12 kJ/mol
SiS2 + Cs2S ⟶ Cs2SiS3   -205 ± 13 kJ/mol
BaSe + La2Se3 ⟶ BaLa2Se4   -15 ± 20 kJ/mol
PtF4 + ErF3 ⟶ ErPtF7   -65 ± 6 kJ/mol


# ETaO4, E = La, Ce, Pr, Nd, Sm, Tb and Tm, space group P2_1/c (No. 14) (±0.03 eV/atom)

compound: LaTaO4, CeTaO4, PrTaO4, NdTaO4, SmTaO4, TbTaO4, TmTaO4
a (Å): 7.603, 7.585, 7.571, 7.552, 7.523, 7.479, 7.432
b (Å): 5.552, 5.499, 5.465, 5.438, 5.388, 5.324, 5.255
c (Å): 7.801, 7.731, 7.700, 7.672, 7.619, 7.550, 7.480
β (°): 101.1, 100.4, 100.0, 99.7, 99.1, 98.4, 97.8
volume per formula unit (Å³): 80.8, 79.3, 78.4, 77.6, 76.2, 74.4, 72.4
E–O distance (Å): 2.37, 2.34, 2.32, 2.30, 2.28, 2.24, 2.19
energy of formation (eV/atom): -3.531, -3.534, -3.515, -3.520, -3.519, -3.538, -3.553


# Lowest-energy products of mixtures of solids, 0 K

3 Ta2O5 + Pr2O3 → 2 PrTa3O9
Formation energies (kcal/mol): Ta2O5 -495.3; Pr2O3 -429.7; PrTa3O9 -988.0.
ΔE = 2×(-988.0) − 3×(-495.3) − 1×(-429.7) ≈ -60 ± 10 kcal/mol

PtS2 + TiS2: no products of lower energy found

GdCl3 + NiCl2: no products of lower energy found

YbCl3 + BeCl2: no products of lower energy found

RbCl + SiCl4: no products of lower energy found

3 Re2O7 + 14 Er → 6 Re + 7 Er2O3
Formation energies (kcal/mol): Re2O7 -307.6; Er 0.0; Re 0.0; Er2O3 -454.0.
ΔE = 6×(0.0) + 7×(-454.0) − 3×(-307.6) − 14×(0.0) ≈ -2255 ± 18 kcal/mol

PaBr5 + NaBr: no products of lower energy found

5 Tb2Te3 + 3 PdTe2 → 3 PdTe + 2 Tb5Te9
Formation energies (kcal/mol): Tb2Te3 -188.1; PdTe2 -25.4; PdTe -17.9; Tb5Te9 -485.0.
ΔE = 3×(-17.9) + 2×(-485.0) − 5×(-188.1) − 3×(-25.4) ≈ -7 ± 20 kcal/mol

BeI2 + ErI3: no products of lower energy found

CoI2 + CeI3: no products of lower energy found